# Sr2ZnNi2P4O16 polymorphs (calculated, ±4 kcal/mol)

A) P1, 294.6 Å³ per formula unit, energy above the lowest 0.0 kcal/mol
   Sr: 8 O at 2.41–2.93 Å
   Zn: 4 O at 1.89–2.03 Å
   Ni: 5 to 6 O at 1.81–2.36 Å
   P: 4 O at 1.49–1.59 Å
   O: 1 P at 1.49–1.59 Å, 0 to 2 Sr at 2.41–2.93 Å, 0 to 2 Ni at 1.81–2.36 Å, 0 to 1 Zn at 1.89–2.03 Å

B) P1, 298.7 Å³ per formula unit, energy above the lowest 5.5 kcal/mol
   Sr: 8 to 9 O at 2.50–3.39 Å
   Zn: 4 O at 1.88–1.98 Å
   Ni: 6 O at 1.85–2.27 Å
   P: 4 O at 1.50–1.59 Å
   O: 1 P at 1.50–1.59 Å, 0 to 3 Sr at 2.50–3.39 Å, 0 to 2 Ni at 1.85–2.27 Å, 0 to 1 Zn at 1.88–1.98 Å

* * *

# SrMg14Zn polymorphs (±7 meV/atom)

a) P-6m2, 381.9 Å³ per formula unit, energy above the lowest 13 meV/atom
   Sr: 12 Mg at 3.26–3.35 Å
   Mg: 10 to 12 Mg at 3.08–3.40 Å, 0 to 2 Zn at 3.05–3.26 Å, 0 to 2 Sr at 3.26–3.35 Å
   Zn: 12 Mg at 3.05–3.26 Å

b) Amm2, 381.8 Å³ per formula unit, energy above the lowest 0 meV/atom
   Sr: 2 Zn at 3.21 Å, 10 Mg at 3.27–3.35 Å
   Mg: 8 to 12 Mg at 3.08–3.40 Å, 0 to 1 Zn at 2.90–3.20 Å, 0 to 2 Sr at 3.27–3.35 Å
   Zn: 8 Mg at 2.90–3.20 Å, 2 Sr at 3.21 Å

* * *

# MgZn4Ti2O8 polymorphs (±2 kcal/mol)

1) Imm2, 168.3 Å³ per formula unit, energy above the lowest 35.5 kcal/mol; a = 5.741 Å, b = 6.024 Å, c = 9.735 Å
   Mg: 4 O at 1.87–1.97 Å
   Ti: 5 O at 1.86–2.12 Å, 1 Ti at 2.62 Å
   Zn: 4 to 5 O at 1.92–2.13 Å
   O: 0 to 1 Mg at 1.87–1.97 Å, 1 to 3 Zn at 1.92–2.13 Å, 0 to 2 Ti at 1.86–2.12 Å

2) P-1, 159.5 Å³ per formula unit, energy above the lowest 10.5 kcal/mol; a = 5.904 Å, b = 5.939 Å, c = 6.181 Å, α = 62.3 °, β = 89.6 °, γ = 60.3 °
   Mg: 6 O at 2.07–2.15 Å
   Ti: 6 O at 1.96–2.12 Å
   Zn: 4 to 6 O at 1.84–2.31 Å
   O: 2 to 3 Zn at 1.84–2.31 Å, 1 to 2 Ti at 1.96–2.12 Å, 0 to 1 Mg at 2.07–2.15 Å

3) Cm, 157.3 Å³ per formula unit, energy above the lowest 0.0 kcal/mol; a = 10.801 Å, b = 5.881 Å, c = 5.915 Å, β = 123.1 °
   Mg: 5 O at 1.95–2.15 Å
   Ti: 6 O at 1.93–2.22 Å, 1 Ti at 2.68 Å
   Zn: 4 to 5 O at 1.88–2.21 Å
   O: 2 to 3 Zn at 1.88–2.21 Å, 1 to 2 Ti at 1.93–2.22 Å, 0 to 1 Mg at 1.95–2.15 Å

4) P1, 213.9 Å³ per formula unit, energy above the lowest 59.5 kcal/mol; a = 5.267 Å, b = 5.904 Å, c = 7.335 Å, α = 75.6 °, β = 75.7 °, γ = 88.6 °
   Mg: 4 O at 1.86–2.13 Å
   Ti: 4 to 5 O at 1.73–2.17 Å, 1 Ti at 2.89 Å
   Zn: 3 to 4 O at 1.84–2.14 Å
   O: 0 to 3 Zn at 1.84–2.14 Å, 0 to 1 Mg at 1.86–2.13 Å, 0 to 2 Ti at 1.73–2.17 Å

* * *

# Na6ZnTi3Si2P4O24 polymorphs (±30 kJ/mol)

A) P1, 475.2 Å³ per formula unit, energy above the lowest 0.0 kJ/mol; a = 8.742 Å, b = 8.759 Å, c = 21.464 Å, α = 89.7 °, β = 89.6 °, γ = 60.2 °
   Na: 6 to 9 O at 2.24–3.04 Å
   Ti: 6 O at 1.79–2.17 Å
   Zn: 5 to 6 O at 1.94–2.29 Å
   Si: 4 O at 1.56–1.67 Å
   P: 4 O at 1.49–1.59 Å
   O: 0 to 1 P at 1.49–1.59 Å, 0 to 1 Zn at 1.94–2.29 Å, 0 to 3 Na at 2.24–3.04 Å, 0 to 1 Ti at 1.79–2.17 Å, 0 to 1 Si at 1.56–1.67 Å
B) P1, 476.1 Å³ per formula unit, energy above the lowest 4.0 kJ/mol; a = 8.733 Å, b = 8.759 Å, c = 8.760 Å, α = 90.0 °, β = 119.8 °, γ = 119.9 °
   Na: 6 to 8 O at 2.25–2.99 Å
   Ti: 6 O at 1.80–2.12 Å
   Zn: 5 O at 1.97–2.13 Å
   Si: 4 O at 1.57–1.66 Å
   P: 4 O at 1.50–1.56 Å
   O: 0 to 1 Si at 1.57–1.66 Å, 0 to 1 Ti at 1.80–2.12 Å, 0 to 3 Na at 2.25–2.99 Å, 0 to 1 P at 1.50–1.56 Å, 0 to 1 Zn at 1.97–2.13 Å

* * *

# Crystal structure (±3 kJ/mol per atom)

ZnTiO3
Space group I4mm (No. 107), 10 atoms in the conventional cell
Cell: a = 3.740 Å, c = 10.182 Å
Ti ×2 at 0.5000 0.5000 0.0214
Zn ×2 at 0.0000 0.0000 0.8732
O ×2 at 0.5000 0.5000 0.1871
O ×4 at 0.5000 0.0000 0.9590
Volume 71.2 Å³ per formula unit, formation energy -1257 kJ/mol

* * *

# MgZn2Ti2P2O10 polymorphs (±11 kJ/mol)

A) P1, 199.4 Å³ per formula unit, relative energy 4.9 kJ/mol
   Mg: 5 O at 2.00–2.38 Å
   Ti: 6 O at 1.91–2.35 Å
   Zn: 2 to 4 O at 1.93–2.08 Å
   P: 4 O at 1.52–1.57 Å
   O: 0 to 1 P at 1.52–1.57 Å, 0 to 1 Zn at 1.93–2.08 Å, 1 to 2 Ti at 1.91–2.35 Å, 0 to 1 Mg at 2.00–2.38 Å

B) P1, 205.8 Å³ per formula unit, relative energy 1.2 kJ/mol
   Mg: 6 O at 1.90–2.20 Å
   Ti: 4 to 5 O at 1.82–2.61 Å
   Zn: 1 to 4 O at 2.01–2.05 Å
   P: 4 O at 1.50–1.56 Å
   O: 0 to 1 P at 1.50–1.56 Å, 0 to 1 Zn at 2.01–2.05 Å, 0 to 2 Ti at 1.82–2.61 Å, 0 to 1 Mg at 1.90–2.20 Å

C) P1, 221.5 Å³ per formula unit, relative energy 0.0 kJ/mol
   Mg: 4 O at 1.96–2.17 Å
   Ti: 5 to 6 O at 1.91–2.29 Å
   Zn: 2 to 3 O at 1.91–2.31 Å, 1 Zn at 2.37 Å
   P: 4 O at 1.50–1.58 Å
   O: 0 to 1 P at 1.50–1.58 Å, 0 to 1 Zn at 1.91–2.31 Å, 0 to 2 Ti at 1.91–2.29 Å, 0 to 1 Mg at 1.96–2.17 Å

* * *

# Li2ZnTi3O8 polymorphs (±7 meV/atom)

a) P2_13, 144.3 Å³ per formula unit, energy above the lowest 0 meV/atom; a = 8.325 Å
   Li (0.003, 0.497, 0.503): 4 O at 1.97 Å
   Li (0.124, 0.876, 0.376): 6 O at 2.09–2.11 Å
   Ti (0.120, 0.627, 0.136): 6 O at 1.85–2.06 Å
   Zn (0.247, 0.747, 0.753): 4 O at 1.96 Å
   O (0.108, 0.127, 0.390): 2 Ti at 1.91–1.99 Å, 1 Zn at 1.96 Å, 1 Li at 2.09 Å
   O (0.111, 0.611, 0.889): 1 Zn at 1.96 Å, 3 Ti at 2.06 Å
   O (0.123, 0.143, 0.859): 2 Ti at 1.85–1.95 Å, 2 Li at 1.97–2.11 Å
   O (0.139, 0.361, 0.639): 1 Li at 1.97 Å, 3 Ti at 2.01 Å
b) R3m, 143.8 Å³ per formula unit, energy above the lowest 40 meV/atom; a = 5.911 Å, c = 14.258 Å
   Li (0.000, 0.000, 0.626): 6 O at 2.04–2.09 Å
   Li (0.000, 0.000, 0.244): 4 O at 1.97–2.00 Å
   Ti (0.164, 0.836, 0.460): 6 O at 1.90–2.03 Å
   Zn (0.000, 0.000, 0.009): 4 O at 1.95–2.02 Å
   O (0.000, 0.000, 0.867): 1 Zn at 2.02 Å, 3 Ti at 2.03 Å
   O (0.152, 0.848, 0.718): 1 Zn at 1.95 Å, 2 Ti at 1.97 Å, 1 Li at 2.04 Å
   O (0.000, 0.000, 0.384): 3 Ti at 1.99 Å, 1 Li at 2.00 Å
   O (0.847, 0.153, 0.529): 2 Ti at 1.90 Å, 2 Li at 1.97–2.09 Å

* * *

# ZnTiSi2O6 polymorphs

A) C2/c, 113.7 Å³ per formula unit, relative energy 0 meV/atom
   Ti: 6 O at 2.14–2.25 Å
   Zn: 4 O at 1.92–2.03 Å
   Si: 4 O at 1.61–1.63 Å
   O: 1 to 2 Si at 1.61–1.63 Å, 0 to 1 Zn at 1.92–2.03 Å, 0 to 2 Ti at 2.14–2.25 Å

B) Pbca, 107.3 Å³ per formula unit, relative energy 11 meV/atom
   Ti: 6 O at 2.13–2.36 Å
   Zn: 6 O at 2.04–2.18 Å
   Si: 4 O at 1.59–1.68 Å
   O: 1 to 2 Si at 1.59–1.68 Å, 0 to 2 Zn at 2.04–2.18 Å, 1 Ti at 2.13–2.36 Å

* * *

# ZnTiF5 polymorphs

1) C2/c, 88.7 Å³ per formula unit, energy above the lowest 0 meV/atom
   Ti: 6 F at 1.90–2.02 Å
   Zn: 5 F at 1.95–2.16 Å
   F: 2 Ti at 2.02 Å, 1 Zn at 2.16 Å
   F: 1 Ti at 1.90 Å, 1 Zn at 1.95 Å
   F: 1 Ti at 1.97 Å, 1 Zn at 1.98 Å
2) P2_1/c, 90.6 Å³ per formula unit, energy above the lowest 6 meV/atom
   Ti: 6 F at 1.89–2.07 Å
   Zn: 5 F at 1.90–2.11 Å
   F: 2 Zn at 2.01–2.11 Å, 1 Ti at 2.07 Å
   F: 1 Ti at 1.89 Å, 1 Zn at 1.98 Å
   F: 1 Ti at 1.92 Å, 1 Zn at 1.92 Å
   F: 1 Zn at 1.90 Å, 1 Ti at 1.97 Å
   F: 2 Ti at 1.98 Å

* * *

# Mg6ZnTiO8 polymorphs (±2 kcal/mol)

A) P4/mmm, 151.9 Å³ per formula unit, relative energy 1.1 kcal/mol; a = 4.234 Å, c = 8.475 Å
   Mg: 6 O at 2.09–2.14 Å
   Ti: 6 O at 2.12–2.17 Å
   Zn: 6 O at 2.07–2.12 Å
   O: 0 to 2 Zn at 2.07–2.12 Å, 4 to 6 Mg at 2.09–2.14 Å, 0 to 2 Ti at 2.12–2.17 Å
B) P4/mmm, 151.8 Å³ per formula unit, relative energy 0.0 kcal/mol; a = 4.230 Å, c = 8.488 Å
   Mg: 6 O at 2.05–2.15 Å
   Ti: 6 O at 2.11–2.20 Å
   Zn: 6 O at 2.11–2.14 Å
   O: 2 to 6 Mg at 2.05–2.15 Å, 0 to 2 Zn at 2.11–2.14 Å, 0 to 2 Ti at 2.11–2.20 Å